## Crystal structures (calculated, ±0.05 eV/atom)

MgY2Se4
Space group Pnma (No. 62), 28 atoms in the conventional cell
Cell: a = 13.058 Å, b = 3.975 Å, c = 13.833 Å
Y ×4; neighbours 6 Se at 2.80–2.91 Å
Y ×4; neighbours 6 Se at 2.75–2.92 Å
Mg ×4; neighbours 5 Se at 2.65–2.73 Å
Se ×4; neighbours 3 Mg at 2.65–2.71 Å, 2 Y at 2.89 Å
Se ×4; neighbours 4 Y at 2.81–2.91 Å
Se ×4; neighbours 3 Y at 2.75–2.80 Å
Se ×4; neighbours 2 Mg at 2.73 Å, 3 Y at 2.87–2.92 Å
Volume 179.5 Å³ per formula unit, formation energy -1.942 eV/atom

Sc2RhB6
Space group Pbam (No. 55), 36 atoms in the conventional cell
Cell: a = 8.887 Å, b = 11.171 Å, c = 3.428 Å
Sc ×4; neighbours 12 B at 2.46–2.50 Å, 2 Rh at 2.77 Å, 6 Sc at 2.99–3.43 Å
Sc ×4; neighbours 14 B at 2.58–2.71 Å, 3 Rh at 2.99–3.06 Å, 6 Sc at 3.33–3.74 Å
B ×4; neighbours 3 B at 1.72–1.79 Å, 2 Rh at 2.31 Å, 4 Sc at 2.46–2.62 Å
B ×4; neighbours 3 B at 1.73–1.80 Å, 2 Rh at 2.26 Å, 4 Sc at 2.50–2.65 Å
B ×4; neighbours 3 B at 1.72–1.80 Å, 2 Rh at 2.28 Å, 4 Sc at 2.64–2.71 Å
B ×4; neighbours 3 B at 1.72–1.83 Å, 2 Rh at 2.29 Å, 4 Sc at 2.50–2.62 Å
B ×4; neighbours 3 B at 1.73–1.92 Å, 6 Sc at 2.46–2.66 Å
B ×4; neighbours 3 B at 1.75–1.83 Å, 2 Rh at 2.29 Å, 4 Sc at 2.48–2.58 Å
Rh ×4; neighbours 10 B at 2.26–2.31 Å, 5 Sc at 2.77–3.06 Å, 2 Rh at 3.43 Å
Volume 85.1 Å³ per formula unit, formation energy -0.758 eV/atom

Ag2CdSn3S8
Space group R-3m (No. 166), 42 atoms in the conventional cell
Cell: a = 7.555 Å, c = 18.758 Å
Cd ×3; neighbours 6 S at 2.65 Å
Ag ×6; neighbours 4 S at 2.48–2.58 Å
Sn ×9; neighbours 6 S at 2.54–2.62 Å
S ×6; neighbours 1 Ag at 2.58 Å, 3 Sn at 2.62 Å
S ×18; neighbours 1 Ag at 2.48 Å, 2 Sn at 2.54 Å, 1 Cd at 2.65 Å
Volume 309.1 Å³ per formula unit, formation energy -0.482 eV/atom
Same arrangement of atoms: Mg2La3VS8, Cu2Cr3TiSe8, Mg2AlV3S8, Li2Cr3TeO8

Mn6O5F7
Space group P1 (No. 1), 36 atoms in the conventional cell
Cell: a = 5.122 Å, b = 5.548 Å, c = 13.973 Å, α = 88.63 °, β = 86.92 °, γ = 89.88 °
Mn ×1; neighbours 2 O at 1.88 Å, 4 F at 1.89–2.13 Å
Mn ×1; neighbours 2 O at 1.87 Å, 4 F at 1.92–2.13 Å
Mn ×1; neighbours 2 O at 1.83–1.87 Å, 4 F at 1.93–2.21 Å
Mn ×1; neighbours 2 O at 1.84–1.87 Å, 4 F at 1.99–2.19 Å
Mn ×1; neighbours 3 O at 1.84–2.01 Å, 3 F at 1.93–2.14 Å
Mn ×1; neighbours 4 F at 2.01–2.12 Å, 1 O at 2.12 Å
Mn ×1; neighbours 4 O at 1.91–1.97 Å, 2 F at 2.20 Å
Mn ×1; neighbours 3 O at 1.91–1.93 Å, 3 F at 2.00–2.22 Å
Mn ×1; neighbours 4 O at 1.88–2.08 Å, 2 F at 1.95–2.06 Å
Mn ×1; neighbours 4 F at 1.99–2.24 Å, 2 O at 2.02–2.07 Å
Mn ×1; neighbours 3 O at 1.85–1.92 Å, 3 F at 2.05–2.18 Å
Mn ×1; neighbours 3 O at 1.86–1.97 Å, 2 F at 1.91–2.19 Å
O ×1; neighbours 3 Mn at 1.87–1.96 Å
O ×1; neighbours 4 Mn at 1.97–2.12 Å
O ×1; neighbours 3 Mn at 1.88–1.95 Å
O ×1; neighbours 3 Mn at 1.87–1.97 Å
O ×1; neighbours 3 Mn at 1.90–1.97 Å
O ×1; neighbours 3 Mn at 1.84–2.08 Å
O ×1; neighbours 3 Mn at 1.83–2.02 Å
O ×1; neighbours 3 Mn at 1.84–2.07 Å
O ×1; neighbours 3 Mn at 1.87–1.92 Å
O ×1; neighbours 3 Mn at 1.87–1.92 Å
F ×1; neighbours 3 Mn at 1.92–2.18 Å
F ×1; neighbours 3 Mn at 1.93–2.22 Å
F ×1; neighbours 3 Mn at 2.02–2.21 Å
F ×1; neighbours 3 Mn at 2.00–2.12 Å
F ×1; neighbours 3 Mn at 1.99–2.14 Å
F ×1; neighbours 2 Mn at 1.91–2.07 Å
F ×1; neighbours 3 Mn at 1.99–2.19 Å
F ×1; neighbours 3 Mn at 1.95–2.19 Å
F ×1; neighbours 3 Mn at 1.93–2.19 Å
F ×1; neighbours 3 Mn at 1.94–2.20 Å
F ×1; neighbours 2 Mn at 2.00 Å
F ×1; neighbours 3 Mn at 1.93–2.24 Å
F ×1; neighbours 2 Mn at 1.89–2.07 Å
F ×1; neighbours 3 Mn at 1.95–2.21 Å
Volume 198.2 Å³ per formula unit, formation energy -2.414 eV/atom

BaMg7
Space group P-6m2 (No. 187), 8 atoms in the conventional cell
Cell: a = 6.950 Å, c = 5.260 Å
Ba ×1; neighbours 12 Mg at 3.42–3.48 Å, 2 Ba at 5.26 Å
Mg ×3; neighbours 8 Mg at 3.22–3.37 Å, 2 Ba at 3.48 Å
Mg ×3; neighbours 8 Mg at 3.16–3.48 Å, 2 Ba at 3.42 Å
Mg ×1; neighbours 12 Mg at 3.37–3.48 Å
Volume 220.0 Å³ per formula unit, formation energy 0.086 eV/atom

Mg14LaMn
Space group P-6m2 (No. 187), 16 atoms in the conventional cell
Cell: a = 6.519 Å, c = 10.280 Å
La ×1; neighbours 12 Mg at 3.26–3.28 Å
Mg ×3; neighbours 10 Mg at 3.10–3.32 Å, 2 Mn at 3.26 Å
Mg ×3; neighbours 10 Mg at 3.10–3.42 Å, 2 La at 3.26 Å
Mg ×6; neighbours 1 Mn at 3.08 Å, 10 Mg at 3.10–3.28 Å, 1 La at 3.28 Å
Mg ×2; neighbours 12 Mg at 3.14–3.27 Å
Mn ×1; neighbours 12 Mg at 3.08–3.26 Å
Volume 378.3 Å³ per formula unit, formation energy 0.044 eV/atom
Same arrangement of atoms: NaMg14Cu, NaMg14Mn, Mg14AlBi, NaMg14V

Cu2NiTi3S8
Space group R-3m (No. 166), 42 atoms in the conventional cell
Cell: a = 6.986 Å, c = 17.310 Å
Ti ×9; neighbours 6 S at 2.42–2.44 Å
Cu ×6; neighbours 4 S at 2.25–2.27 Å
Ni ×3; neighbours 6 S at 2.41 Å
S ×6; neighbours 1 Cu at 2.27 Å, 3 Ti at 2.44 Å
S ×18; neighbours 1 Cu at 2.25 Å, 1 Ni at 2.41 Å, 2 Ti at 2.42 Å
Volume 243.9 Å³ per formula unit, formation energy -1.081 eV/atom
Same arrangement of atoms: Mg2Lu3CrS8, Li2Co3CrO8, Mg2NiTi3S8, Mg2Sc3WS8

Dy2B4C
Space group Immm (No. 71), 14 atoms in the conventional cell
Cell: a = 3.260 Å, b = 6.550 Å, c = 7.484 Å
Dy ×4; neighbours 2 C at 2.40 Å, 12 B at 2.67–2.97 Å, 10 Dy at 3.26–4.79 Å
B ×4; neighbours 3 B at 1.77–1.86 Å, 6 Dy at 2.72–2.97 Å
B ×4; neighbours 1 C at 1.49 Å, 2 B at 1.86 Å, 6 Dy at 2.67–2.82 Å
C ×2; neighbours 2 B at 1.49 Å, 4 Dy at 2.40 Å
Volume 79.9 Å³ per formula unit, formation energy -0.640 eV/atom

* * *

## Crystal structure (±3 kJ/mol per atom)

YSe2
Space group P4/nmm (No. 129), 6 atoms in the conventional cell, origin choice 2
Cell: a = 4.029 Å, c = 8.214 Å
Y ×2 at 0.7500 0.7500 0.7267; neighbours 9 Se at 2.94–3.02 Å
Se ×2 at 0.2500 0.7500 0.0000; neighbours 4 Se at 2.85 Å, 4 Y at 3.02 Å
Se ×2 at 0.2500 0.2500 0.6308; neighbours 5 Y at 2.94–2.96 Å
Volume 66.7 Å³ per formula unit, formation energy -532 kJ/mol
Same arrangement of atoms: EuSe2, GdSe2, ErSe2

* * *

## Polymorphs of Mg14YSiO16 (±5 kcal/mol)

1) Cm, 324.1 Å³ per formula unit, energy above the lowest 0.0 kcal/mol
   Y: 6 O at 2.18–2.35 Å
   Mg: 4 to 6 O at 1.97–2.48 Å
   Si: 3 O at 1.65–1.82 Å
   O: 4 to 6 Mg at 1.97–2.48 Å, 0 to 2 Y at 2.18–2.35 Å, 0 to 1 Si at 1.65–1.82 Å
2) P1, 321.6 Å³ per formula unit, energy above the lowest 1.8 kcal/mol
   Y: 6 O at 2.15–2.37 Å
   Mg: 5 to 6 O at 1.96–2.45 Å
   Si: 3 O at 1.66–1.88 Å
   O: 3 to 6 Mg at 1.96–2.45 Å, 0 to 2 Y at 2.15–2.37 Å, 0 to 1 Si at 1.66–1.88 Å

* * *

## Polymorphs of LiYSi (±1.9 kJ/mol)

a) P-62m, 59.4 Å³ per formula unit, energy above the lowest 0.0 kJ/mol
   Li: 4 Si at 2.65–2.76 Å, 2 Li at 2.81 Å, 6 Y at 3.19–3.32 Å
   Y: 5 Si at 2.96 Å, 6 Li at 3.19–3.32 Å, 6 Y at 3.62–4.20 Å
   Si: 3 Li at 2.76 Å, 6 Y at 2.96 Å
   Si: 6 Li at 2.65 Å, 3 Y at 2.97 Å

b) F-43m, 72.7 Å³ per formula unit, energy above the lowest 210.8 kJ/mol
   Li: 4 Y at 2.87 Å
   Y: 4 Si at 2.87 Å, 4 Li at 2.87 Å, 12 Y at 4.68 Å
   Si: 4 Y at 2.87 Å

* * *

## Crystal structure (±3 kJ/mol per atom)

### Na2Y2SiS2O12
Space group Cc (No. 9), 228 atoms in the conventional cell
Cell: a = 15.835 Å, b = 9.160 Å, c = 22.612 Å, β = 90.54 °
Na ×4 at 0.8199 0.8075 0.7606; neighbours 7 O at 2.26–2.83 Å
Na ×4 at 0.1663 0.8135 0.4099; neighbours 8 O at 2.29–2.75 Å
Na ×4 at 0.8439 0.8308 0.0742; neighbours 7 O at 2.32–2.62 Å
Na ×4 at 0.4809 0.4928 0.4987; neighbours 6 O at 2.33–2.86 Å
Na ×4 at 0.7459 0.4168 0.1530; neighbours 5 O at 2.29–2.62 Å
Na ×4 at 0.1574 0.4897 0.8301; neighbours 5 O at 2.28–2.84 Å
Y ×4 at 0.9985 0.9978 0.6517; neighbours 7 O at 2.12–3.03 Å
Y ×4 at 0.5020 0.5018 0.3481; neighbours 6 O at 2.13–2.41 Å
Y ×4 at 0.8308 0.5047 0.3166; neighbours 6 O at 2.11–2.36 Å
Y ×4 at 0.8389 0.5013 0.0173; neighbours 6 O at 2.14–2.38 Å
Y ×4 at 0.1720 0.5033 0.9885; neighbours 6 O at 2.14–2.39 Å
Y ×4 at 0.1790 0.4781 0.6757; neighbours 7 O at 2.17–2.59 Å
Si ×4 at 0.1512 0.1600 0.7574; neighbours 4 O at 1.62–1.64 Å
Si ×4 at 0.8352 0.1893 0.4195; neighbours 4 O at 1.62–1.65 Å
Si ×4 at 0.3148 0.6502 0.0938; neighbours 4 O at 1.61–1.67 Å
S ×4 at 0.8562 0.1470 0.7379; neighbours 4 O at 1.44–1.50 Å
S ×4 at 0.0097 0.6910 0.7503; neighbours 4 O at 1.46–1.47 Å
S ×4 at 0.6891 0.6447 0.4127; neighbours 4 O at 1.46–1.48 Å
S ×4 at 0.9893 0.6577 0.4220; neighbours 4 O at 1.46–1.48 Å
S ×4 at 0.0140 0.6585 0.0806; neighbours 4 O at 1.46–1.48 Å
S ×4 at 0.1595 0.1933 0.0795; neighbours 4 O at 1.46–1.48 Å
O ×4 at 0.8825 0.1461 0.6756; neighbours 1 S at 1.47 Å, 1 Y at 2.35 Å, 1 Na at 2.38 Å
O ×4 at 0.9952 0.7821 0.6977; neighbours 1 S at 1.47 Å, 1 Y at 2.23 Å
O ×4 at 0.5967 0.5964 0.7017; neighbours 1 Si at 1.63 Å, 1 Y at 2.12 Å, 1 Na at 2.62 Å
O ×4 at 0.1067 0.8717 0.3201; neighbours 1 Si at 1.62 Å, 1 Y at 2.14 Å, 1 Na at 2.29 Å
O ×4 at 0.0240 0.2144 0.3022; neighbours 1 S at 1.47 Å, 1 Y at 2.24 Å
O ×4 at 0.4105 0.4634 0.2689; neighbours 1 S at 1.50 Å, 2 Y at 2.32–3.03 Å, 1 Na at 2.55 Å
O ×4 at 0.7214 0.6539 0.3524; neighbours 1 S at 1.46 Å, 1 Y at 2.36 Å
O ×4 at 0.8263 0.3043 0.3644; neighbours 1 Si at 1.64 Å, 1 Y at 2.13 Å, 2 Na at 2.56–2.74 Å
O ×4 at 0.9348 0.6239 0.3716; neighbours 1 S at 1.46 Å, 1 Y at 2.33 Å
O ×4 at 0.9470 0.3789 0.9773; neighbours 1 S at 1.46 Å, 1 Y at 2.24 Å
O ×4 at 0.8453 0.7219 0.9816; neighbours 1 Si at 1.63 Å, 1 Y at 2.18 Å, 1 Na at 2.32 Å
O ×4 at 0.7416 0.4635 0.9452; neighbours 1 S at 1.48 Å, 1 Y at 2.26 Å, 1 Na at 2.49 Å
O ×4 at 0.0540 0.6127 0.0256; neighbours 1 S at 1.46 Å, 1 Y at 2.29 Å
O ×4 at 0.1501 0.2695 0.0224; neighbours 1 S at 1.47 Å, 1 Y at 2.30 Å, 1 Na at 2.67 Å
O ×4 at 0.2411 0.5327 0.0705; neighbours 1 Si at 1.67 Å, 2 Y at 2.16–2.59 Å, 1 Na at 2.46 Å
O ×4 at 0.2911 0.3401 0.6635; neighbours 1 Si at 1.63 Å, 1 Y at 2.20 Å, 2 Na at 2.26–2.47 Å
O ×4 at 0.1539 0.7056 0.6291; neighbours 1 S at 1.46 Å, 1 Y at 2.37 Å
O ×4 at 0.0661 0.3808 0.6316; neighbours 1 S at 1.46 Å, 1 Y at 2.23 Å
O ×4 at 0.4050 0.4267 0.5824; neighbours 1 Si at 1.62 Å, 1 Y at 2.24 Å, 2 Na at 2.33–2.43 Å
O ×4 at 0.5935 0.4187 0.5826; neighbours 1 S at 1.47 Å, 1 Y at 2.30 Å, 1 Na at 2.68 Å
O ×4 at 0.0012 0.1819 0.5790; neighbours 1 S at 1.48 Å, 1 Y at 2.36 Å, 2 Na at 2.49–2.53 Å
O ×4 at 0.6018 0.5916 0.4143; neighbours 1 S at 1.47 Å, 1 Y at 2.32 Å, 2 Na at 2.75–2.86 Å
O ×4 at 0.4127 0.5763 0.4113; neighbours 1 Si at 1.62 Å, 1 Y at 2.13 Å, 1 Na at 2.37 Å
O ×4 at 0.0096 0.8150 0.4227; neighbours 1 S at 1.48 Å, 1 Y at 2.41 Å, 2 Na at 2.41–2.50 Å
O ×4 at 0.7443 0.4188 0.2540; neighbours 1 Si at 1.64 Å, 1 Y at 2.11 Å, 2 Na at 2.29–2.40 Å
O ×4 at 0.9330 0.3955 0.2600; neighbours 1 S at 1.47 Å, 1 Y at 2.30 Å, 1 Na at 2.58 Å
O ×4 at 0.8681 0.7100 0.2635; neighbours 1 S at 1.44 Å, 1 Y at 2.31 Å
O ×4 at 0.9307 0.5887 0.0863; neighbours 1 S at 1.47 Å, 1 Y at 2.27 Å, 1 Na at 2.62 Å
O ×4 at 0.7431 0.6202 0.0821; neighbours 1 S at 1.48 Å, 1 Y at 2.38 Å, 2 Na at 2.46–2.51 Å
O ×4 at 0.8026 0.3104 0.0654; neighbours 1 Si at 1.61 Å, 1 Y at 2.14 Å, 1 Na at 2.39 Å
O ×4 at 0.0693 0.4245 0.9175; neighbours 1 S at 1.48 Å, 1 Y at 2.39 Å, 2 Na at 2.50–2.67 Å
O ×4 at 0.2453 0.4009 0.9210; neighbours 1 Si at 1.65 Å, 1 Y at 2.14 Å, 2 Na at 2.34–2.60 Å
O ×4 at 0.1945 0.7127 0.9410; neighbours 1 S at 1.46 Å, 1 Y at 2.23 Å
O ×4 at 0.2680 0.5999 0.7427; neighbours 1 S at 1.47 Å, 1 Y at 2.34 Å, 2 Na at 2.83 Å
O ×4 at 0.0830 0.5970 0.7429; neighbours 1 S at 1.46 Å, 1 Y at 2.42 Å, 1 Na at 2.49 Å
O ×4 at 0.1686 0.3347 0.7517; neighbours 1 Si at 1.63 Å, 1 Y at 2.17 Å, 2 Na at 2.28–2.42 Å
Volume 273.3 Å³ per formula unit, formation energy -4883 kJ/mol

* * *

## Polymorphs of Y2Si2O7 (±7 kJ/mol)

A) Pnma, 138.5 Å³ per formula unit, energy above the lowest 2.0 kJ/mol; a = 13.616 Å, b = 8.122 Å, c = 5.011 Å
   Y: 7 O at 2.21–2.47 Å
   Si: 4 O at 1.60–1.67 Å
   O: 1 to 2 Si at 1.60–1.67 Å, 2 Y at 2.21–2.47 Å

B) P2_1/c, 140.2 Å³ per formula unit, energy above the lowest 0.8 kJ/mol; a = 4.681 Å, b = 10.816 Å, c = 5.570 Å, β = 96.0 °
   Y: 6 O at 2.24–2.32 Å
   Si: 4 O at 1.62–1.63 Å
   O: 1 to 2 Si at 1.62–1.63 Å, 0 to 2 Y at 2.24–2.32 Å

C) P-1, 128.8 Å³ per formula unit, energy above the lowest 1.6 kJ/mol; a = 6.567 Å, b = 6.603 Å, c = 35.775 Å, α = 94.6 °, β = 91.1 °, γ = 91.6 °
   Y: 8 O at 2.18–3.19 Å
   Si: 4 O at 1.58–1.73 Å
   O: 1 to 2 Si at 1.58–1.73 Å, 1 to 3 Y at 2.18–3.19 Å

D) P2_1/m, 141.9 Å³ per formula unit, energy above the lowest 31.9 kJ/mol; a = 5.041 Å, b = 8.013 Å, c = 7.343 Å, β = 107.0 °
   Y: 6 to 8 O at 2.23–2.56 Å
   Si: 4 O at 1.61–1.65 Å
   O: 1 to 2 Si at 1.61–1.65 Å, 2 Y at 2.23–2.56 Å

E) C2/m, 141.7 Å³ per formula unit, energy above the lowest 0.0 kJ/mol; a = 6.857 Å, b = 8.961 Å, c = 4.713 Å, β = 101.8 °
   Y: 6 O at 2.24–2.31 Å
   Si: 4 O at 1.62 Å
   O: 1 to 2 Si at 1.62 Å, 0 to 2 Y at 2.24–2.31 Å

F) P2_1/m, 139.6 Å³ per formula unit, energy above the lowest 3.5 kJ/mol; a = 5.017 Å, b = 8.039 Å, c = 7.314 Å, β = 108.8 °
   Y: 7 O at 2.21–2.46 Å
   Si: 4 O at 1.60–1.67 Å
   O: 1 to 2 Si at 1.60–1.67 Å, 2 Y at 2.21–2.46 Å